Polymorphs of BaGa2Ge2O8 (computed, ±2 kcal/mol)

A) C2/c, 202.6 Å³ per formula unit, relative energy 5.0 kcal/mol; a = 13.756 Å, b = 13.510 Å, c = 8.884 Å, β = 101.0 °
   Ba: 9 O at 2.60–3.22 Å
   Ga: 4 O at 1.80–1.84 Å
   Ge: 4 O at 1.72–1.75 Å
   O: 1 Ge at 1.72–1.75 Å, 1 Ga at 1.80–1.84 Å, 1 to 2 Ba at 2.60–3.22 Å

B) P2_1/c, 201.9 Å³ per formula unit, relative energy 0.0 kcal/mol; a = 8.746 Å, b = 9.901 Å, c = 9.327 Å, β = 90.4 °
   Ba: 9 O at 2.72–3.52 Å
   Ga: 4 O at 1.81–1.85 Å
   Ge: 4 O at 1.73–1.75 Å
   O: 1 Ge at 1.73–1.75 Å, 1 Ga at 1.81–1.85 Å, 0 to 2 Ba at 2.72–3.52 Å

Polymorphs of BaGa2O4 (±5 kJ/mol)

a) Cc, 120.7 Å³ per formula unit, energy above the lowest 87.5 kJ/mol; a = 5.431 Å, b = 10.408 Å, c = 8.573 Å, β = 94.9 °
   Ba: 7 O at 2.62–3.31 Å
   Ga: 4 O at 1.79–1.89 Å
   O: 2 Ga at 1.79–1.89 Å, 1 to 2 Ba at 2.62–3.31 Å
b) P6_3, 108.4 Å³ per formula unit, energy above the lowest 0.1 kJ/mol; a = 10.677 Å, c = 8.781 Å
   Ba: 8 to 9 O at 2.60–3.35 Å
   Ga: 4 O at 1.82–1.87 Å
   O: 2 Ga at 1.82–1.87 Å, 2 to 3 Ba at 2.60–3.35 Å
c) P6_3, 107.3 Å³ per formula unit, energy above the lowest 0.0 kJ/mol; a = 18.560 Å, c = 8.629 Å
   Ba: 7 to 12 O at 2.59–3.57 Å
   Ga: 4 O at 1.79–1.85 Å
   O: 2 Ga at 1.79–1.85 Å, 2 to 3 Ba at 2.59–3.57 Å

Polymorphs of BaGaGe (±7 meV/atom)

A) P-6m2, 81.1 Å³ per formula unit, energy above the lowest 9 meV/atom
   Ba: 6 Ga at 3.54 Å, 6 Ge at 3.54 Å, 8 Ba at 4.31–5.04 Å
   Ga: 3 Ge at 2.49 Å, 6 Ba at 3.54 Å
   Ge: 3 Ga at 2.49 Å, 6 Ba at 3.54 Å
B) P6_3/mmc, 81.6 Å³ per formula unit, energy above the lowest 0 meV/atom
   Ba: 6 Ge at 3.41 Å, 6 Ga at 3.73 Å, 8 Ba at 4.31–5.06 Å
   Ba: 6 Ga at 3.38 Å, 6 Ge at 3.70 Å, 8 Ba at 4.31–5.06 Å
   Ga: 3 Ge at 2.53 Å, 6 Ba at 3.38–3.73 Å
   Ge: 3 Ga at 2.53 Å, 6 Ba at 3.41–3.70 Å